Crystal structures of Li2Mn4O5F3 (calculated, ±2 kcal/mol)

a) Cm, 148.3 Å³ per formula unit, energy above the lowest 0.0 kcal/mol; a = 10.476 Å, b = 5.891 Å, c = 5.724 Å, β = 122.9 °
   Li: 3 F at 1.95–2.09 Å, 3 O at 2.03–2.15 Å
   Mn: 2 to 5 O at 1.78–2.02 Å, 1 to 2 F at 2.00–2.19 Å
   O: 2 to 3 Mn at 1.78–2.02 Å, 1 to 2 Li at 2.03–2.15 Å
   F: 2 Li at 1.95–2.09 Å, 2 Mn at 2.00–2.19 Å
b) Cc, 154.2 Å³ per formula unit, energy above the lowest 0.6 kcal/mol; a = 10.648 Å, b = 5.698 Å, c = 10.804 Å, β = 109.8 °
   Li: 1 to 2 F at 1.87–1.94 Å, 2 to 3 O at 1.91–2.25 Å
   Mn: 3 to 5 O at 1.82–2.13 Å, 1 to 3 F at 1.99–2.46 Å
   O: 3 Mn at 1.82–2.13 Å, 1 Li at 1.91–2.25 Å
   F: 1 Li at 1.87–1.94 Å, 3 Mn at 1.99–2.46 Å

* * *

Average Li voltages between lowest structures, 0 K (±0.14 V)

composition without Li  step                 Li per unit of it  voltage against Li metal (V)
MnF5                    LiMnF5 to Li2MnF5    1 to 2             5.66
MnF6                    Li2MnF6 to Li3MnF6   2 to 3             4.94
MnF6                    Li3MnF6 to Li4MnF6   3 to 4             3.86
Mn2F5                   Mn2F5 to LiMn2F5     0 to 1             4.47
Mn2F7                   Mn2F7 to LiMn2F7     0 to 1             6.08
Mn2F7                   LiMn2F7 to Li2Mn2F7  1 to 2             4.22